## Polymorphs of CoTe2O5 (computed, from a machine-learned potential, ±7 meV/atom)

1) Pnma, 115.0 Å³ per formula unit, energy above the lowest 0 meV/atom; a = 8.894 Å, b = 12.127 Å, c = 8.532 Å
   Co: 6 O at 2.03–2.20 Å
   Te: 3 to 5 O at 1.86–2.44 Å
   O: 1 to 2 Te at 1.86–2.44 Å, 0 to 2 Co at 2.03–2.20 Å
2) Pbcn, 115.0 Å³ per formula unit, energy above the lowest 5 meV/atom; a = 7.245 Å, b = 10.626 Å, c = 5.977 Å
   Co: 6 O at 2.09–2.13 Å
   Te: 4 O at 1.85–2.38 Å
   O: 1 to 2 Te at 1.85–2.38 Å, 0 to 2 Co at 2.09–2.13 Å
3) C2/c, 116.9 Å³ per formula unit, energy above the lowest 8 meV/atom; a = 12.236 Å, b = 11.970 Å, c = 12.772 Å, β = 90.7 °
   Co: 6 to 7 O at 2.02–2.38 Å
   Te: 4 O at 1.87–2.35 Å
   O: 1 to 2 Te at 1.87–2.35 Å, 0 to 2 Co at 2.02–2.38 Å


## Polymorphs of CoTiO3 (±3 kJ/mol)

a) P-1, 81.6 Å³ per formula unit, relative energy 78.2 kJ/mol; a = 5.398 Å, b = 5.834 Å, c = 5.845 Å, α = 95.8 °, β = 116.8 °, γ = 90.1 °
   Ti (0.225, 0.402, 0.450): 5 O at 1.79–2.00 Å
   Co (0.087, 0.823, 0.170): 4 O at 1.94–1.98 Å
   O (0.103, 0.159, 0.206): 1 Ti at 1.79 Å, 2 Co at 1.95–1.98 Å
   O (0.072, 0.371, 0.673): 2 Ti at 1.86–2.00 Å, 1 Co at 1.94 Å
   O (0.401, 0.634, 0.332): 2 Ti at 1.86–1.99 Å, 1 Co at 1.94 Å

b) R-3, 50.9 Å³ per formula unit, relative energy 0.0 kJ/mol; a = 5.051 Å, c = 13.828 Å
   Ti (0.667, 0.333, 0.188): 6 O at 1.87–2.08 Å
   Co (0.333, 0.667, 0.311): 6 O at 2.04–2.17 Å
   O (0.315, 0.020, 0.246): 2 Ti at 1.87–2.08 Å, 2 Co at 2.04–2.17 Å


## Polymorphs of CoTiP2O8 (±7 meV/atom)

1) P2_1/m, 136.8 Å³ per formula unit, energy above the lowest 16 meV/atom; a = 4.819 Å, b = 5.799 Å, c = 9.792 Å, β = 90.7 °
   Ti: 6 O at 1.87–2.02 Å
   Co: 6 O at 1.96–2.24 Å
   P: 4 O at 1.48–1.56 Å
   O: 1 P at 1.48–1.56 Å, 0 to 1 Ti at 1.87–2.02 Å, 0 to 1 Co at 1.96–2.24 Å
2) R3, 142.6 Å³ per formula unit, energy above the lowest 0 meV/atom; a = 8.521 Å, c = 20.413 Å
   Ti: 6 O at 1.85–2.06 Å
   Co: 6 O at 1.98–2.17 Å
   P: 4 O at 1.48–1.55 Å
   O: 1 P at 1.48–1.55 Å, 0 to 1 Ti at 1.85–2.06 Å, 0 to 2 Co at 1.98–2.17 Å